BaTbMn2O5 polymorphs (computed, ±1.4 kcal/mol)

1) P4/nmm, 117.6 Å³ per formula unit, energy above the lowest 0.0 kcal/mol; a = 5.549 Å, c = 7.638 Å; origin choice 2
   Ba (0.750, 0.250, 0.000): 12 O at 2.78–3.11 Å
   Tb (0.750, 0.250, 0.500): 8 O at 2.41 Å
   Mn (0.750, 0.750, 0.255): 5 O at 2.01–2.08 Å
   Mn (0.750, 0.750, 0.726): 5 O at 1.92–2.04 Å
   O (0.992, 0.992, 0.684): 2 Mn at 1.92–2.08 Å, 2 Tb at 2.41 Å, 2 Ba at 3.11 Å
   O (0.750, 0.750, 0.993): 2 Mn at 2.01–2.04 Å, 4 Ba at 2.78 Å
2) P4/mmm, 117.0 Å³ per formula unit, energy above the lowest 3.0 kcal/mol; a = 3.924 Å, c = 7.601 Å
   Ba (0.500, 0.500, 0.000): 12 O at 2.77–3.09 Å
   Tb (0.500, 0.500, 0.500): 8 O at 2.42 Å
   Mn (0.000, 0.000, 0.266): 5 O at 2.00–2.02 Å
   O (0.000, 0.500, 0.686): 2 Mn at 2.00 Å, 2 Tb at 2.42 Å, 2 Ba at 3.09 Å
   O (0.000, 0.000, 0.000): 2 Mn at 2.02 Å, 4 Ba at 2.77 Å


BaTbMn2O6 polymorphs (±6 kJ/mol)

A) P2_1/c, 114.6 Å³ per formula unit, relative energy 1.6 kJ/mol; a = 7.670 Å, b = 10.944 Å, c = 5.459 Å, β = 90.5 °
   Ba: 12 O at 2.59–3.15 Å
   Tb: 12 O at 2.37–3.13 Å
   Mn: 6 O at 1.90–2.01 Å
   O: 2 Mn at 1.90–2.01 Å, 0 to 4 Tb at 2.37–3.13 Å, 0 to 4 Ba at 2.59–3.15 Å
B) Pmma, 114.0 Å³ per formula unit, relative energy 5.8 kJ/mol; a = 5.436 Å, b = 7.665 Å, c = 5.470 Å
   Ba: 12 O at 2.62–3.02 Å
   Tb: 12 O at 2.34–3.13 Å
   Mn: 6 O at 1.90–1.97 Å
   O: 2 Mn at 1.90–1.97 Å, 0 to 4 Tb at 2.34–3.13 Å, 0 to 4 Ba at 2.62–3.02 Å
C) Cmmm, 114.1 Å³ per formula unit, relative energy 0.0 kJ/mol; a = 7.662 Å, b = 7.806 Å, c = 7.631 Å
   Ba: 12 O at 2.64–3.08 Å
   Tb: 12 O at 2.39–3.10 Å
   Mn: 6 O at 1.90–1.97 Å
   O: 2 Mn at 1.90–1.97 Å, 0 to 4 Tb at 2.39–3.10 Å, 0 to 4 Ba at 2.64–3.08 Å


Crystal structure (±3 kJ/mol per atom)

BaTb2O4
Space group Pnma (No. 62), 28 atoms in the conventional cell
Cell: a = 10.387 Å, b = 3.478 Å, c = 12.137 Å
Ba ×4 at 0.2476 0.2500 0.3514; neighbours 8 O at 2.71–2.94 Å
Tb ×4 at 0.9243 0.7500 0.8889; neighbours 6 O at 2.26–2.35 Å
Tb ×4 at 0.5775 0.2500 0.8901; neighbours 6 O at 2.26–2.36 Å
O ×4 at 0.9296 0.7500 0.0750; neighbours 3 Tb at 2.26–2.35 Å, 2 Ba at 2.72 Å
O ×4 at 0.0170 0.7500 0.7171; neighbours 3 Tb at 2.26–2.30 Å, 2 Ba at 2.87–2.94 Å
O ×4 at 0.6178 0.7500 0.0176; neighbours 3 Tb at 2.32–2.36 Å, 2 Ba at 2.71 Å
O ×4 at 0.7896 0.2500 0.8369; neighbours 3 Tb at 2.30–2.32 Å, 2 Ba at 2.90 Å
Volume 109.6 Å³ per formula unit, formation energy -2437 kJ/mol


Crystal structures

BaTbMn2O5
Space group P4/mmm (No. 123), 9 atoms in the conventional cell
Cell: a = 3.924 Å, c = 7.601 Å
Ba ×1 at 0.5000 0.5000 0.0000
Tb ×1 at 0.5000 0.5000 0.5000
Mn ×2 at 0.0000 0.0000 0.2662
O ×4 at 0.0000 0.5000 0.6855
O ×1 at 0.0000 0.0000 0.0000
Volume 117.0 Å³ per formula unit, formation energy -2455 kJ/mol

---

Ba2Tb2Mn4O11
Space group Ibam (No. 72), 76 atoms in the conventional cell
Cell: a = 8.104 Å, b = 15.285 Å, c = 7.555 Å
Ba ×8 at 0.7520 0.7485 0.5000
Tb ×8 at 0.7250 0.9955 0.5000
Mn ×8 at 0.0000 0.8859 0.2500
Mn ×8 at 0.0000 0.6250 0.2500
O ×16 at 0.7696 0.9006 0.2188
O ×8 at 0.0000 0.7486 0.2500
O ×8 at 0.9593 0.9066 0.5000
O ×8 at 0.0270 0.6160 0.5000
O ×4 at 0.0000 0.5000 0.2500
Volume 234.0 Å³ per formula unit, formation energy -5174 kJ/mol